# Relaxed crystal structures (calculated, machine-learned potential, ±0.05 eV/atom)

### SnGeO3
Space group P1 (No. 1), 5 atoms in the conventional cell
Cell: a = 3.602 Å, b = 3.603 Å, c = 4.650 Å, α = 90.33 °, β = 90.46 °, γ = 90.00 °
Sn ×1 at 0.0160 0.0118 0.8960
Ge ×1 at 0.4997 0.4998 0.4269
O ×1 at 0.4951 0.9991 0.5603
O ×1 at 0.4904 0.4928 0.0563
O ×1 at 0.9988 0.4965 0.5605
Volume 60.4 Å³ per formula unit, formation energy -1.570 eV/atom

### Ce2Re3B6
Space group C2/c (No. 15), 44 atoms in the conventional cell
Cell: a = 6.754 Å, b = 10.558 Å, c = 7.477 Å, β = 91.02 °
Ce ×8 at 0.7294 0.1743 0.1720
Re ×4 at 0.5000 0.9115 0.2500
Re ×8 at 0.1023 0.9078 0.4134
B ×8 at 0.7993 0.9543 0.3664
B ×8 at 0.6256 0.7868 0.0193
B ×8 at 0.6025 0.9523 0.9634
Volume 133.3 Å³ per formula unit, formation energy -0.528 eV/atom

### Y6Pt5Ga17
Space group C2/m (No. 12), 56 atoms in the conventional cell
Cell: a = 15.666 Å, b = 4.167 Å, c = 15.662 Å, β = 102.21 °
Y ×4 at 0.7475 0.5000 0.7488
Y ×4 at 0.5898 0.5000 0.9085
Y ×4 at 0.5913 0.0000 0.4103
Ga ×4 at 0.8237 0.5000 0.9555
Ga ×4 at 0.8283 0.0000 0.4559
Ga ×4 at 0.5423 0.5000 0.6722
Ga ×4 at 0.5463 0.0000 0.1754
Ga ×4 at 0.7680 0.0000 0.6020
Ga ×4 at 0.7709 0.5000 0.1054
Ga ×4 at 0.8943 0.0000 0.7299
Ga ×4 at 0.8984 0.5000 0.2314
Ga ×2 at 0.0000 0.5000 0.0000
Pt ×4 at 0.6058 0.0000 0.6067
Pt ×4 at 0.6106 0.5000 0.1097
Pt ×2 at 0.5000 0.5000 0.5000
Volume 499.6 Å³ per formula unit, formation energy -0.811 eV/atom

### Na2CaV4O12
Space group P4/nbm (No. 125), 38 atoms in the conventional cell, origin choice 2
Cell: a = 10.381 Å, c = 4.894 Å
Na ×4 at 0.5000 0.5000 0.5000
Ca ×2 at 0.7500 0.7500 0.5000
V ×8 at 0.0278 0.7500 0.0000
O ×16 at 0.1839 0.0606 0.2422
O ×8 at 0.8716 0.1284 0.1541
Volume 263.7 Å³ per formula unit, formation energy -2.554 eV/atom
Same arrangement of atoms: Li2FeP4O12, Ag2SrV4O12, K2SrV4O12, CeMn2Ge4O12